Crystal structures (computed, machine-learned potential, ±3 kJ/mol per atom)

Li9Sb3P8O29
Space group P-3c1 (No. 165), 98 atoms in the conventional cell
Cell: a = 9.933 Å, c = 13.940 Å
Li ×2; neighbours 6 O at 2.29 Å
Li ×12; neighbours 4 O at 1.88–2.17 Å
Li ×4; neighbours 4 O at 1.76–1.98 Å
Sb ×6; neighbours 4 O at 2.08–2.24 Å
P ×12; neighbours 4 O at 1.50–1.60 Å
P ×4; neighbours 4 O at 1.48–1.56 Å
O ×6; neighbours 2 P at 1.60 Å
O ×12; neighbours 1 P at 1.51 Å, 3 Li at 1.88–2.29 Å
O ×12; neighbours 1 P at 1.55 Å, 1 Li at 1.99 Å, 1 Sb at 2.08 Å
O ×12; neighbours 1 P at 1.50 Å, 1 Li at 1.98 Å
O ×12; neighbours 1 P at 1.56 Å, 1 Li at 2.07 Å, 1 Sb at 2.24 Å
O ×4; neighbours 1 P at 1.48 Å, 1 Li at 1.76 Å
Volume 595.5 Å³ per formula unit, formation energy -11256 kJ/mol

---

LiSbPO5
Space group P1 (No. 1), 64 atoms in the conventional cell
Cell: a = 8.291 Å, b = 9.977 Å, c = 10.401 Å, α = 81.08 °, β = 71.78 °, γ = 68.94 °
Li: neighbours 4 to 5 O at 1.87–2.49 Å
Sb: neighbours 4 to 6 O at 1.86–2.34 Å
P: neighbours 4 O at 1.48–1.60 Å
O: neighbours 0 to 1 P at 1.48–1.60 Å, 0 to 2 Sb at 1.86–2.34 Å, 0 to 2 Li at 1.87–2.49 Å
Volume 95.2 Å³ per formula unit, formation energy -1657 kJ/mol

---

LiSbP4O12
Space group P2_1/c (No. 14), 72 atoms in the conventional cell
Cell: a = 10.445 Å, b = 8.236 Å, c = 12.864 Å, β = 125.04 °
Li ×4; neighbours 4 O at 1.91–2.05 Å
Sb ×4; neighbours 4 O at 2.05–2.28 Å
P ×4; neighbours 4 O at 1.47–1.60 Å
P ×4; neighbours 4 O at 1.46–1.61 Å
P ×4; neighbours 4 O at 1.46–1.61 Å
P ×4; neighbours 4 O at 1.47–1.58 Å
O ×4; neighbours 1 P at 1.51 Å, 1 Li at 2.05 Å, 1 Sb at 2.28 Å
O ×4; neighbours 1 P at 1.46 Å, 1 Li at 1.93 Å
O ×4; neighbours 2 P at 1.60 Å
O ×4; neighbours 2 P at 1.59–1.61 Å
O ×4; neighbours 1 P at 1.53 Å, 1 Sb at 2.08 Å
O ×4; neighbours 1 P at 1.50 Å, 1 Sb at 2.13 Å
O ×4; neighbours 2 P at 1.56–1.59 Å
O ×4; neighbours 1 P at 1.46 Å
O ×4; neighbours 2 P at 1.58–1.60 Å
O ×4; neighbours 1 P at 1.53 Å, 1 Sb at 2.05 Å
O ×4; neighbours 1 P at 1.47 Å, 1 Li at 1.91 Å
O ×4; neighbours 1 P at 1.47 Å, 1 Li at 2.01 Å
Volume 226.5 Å³ per formula unit, formation energy -3938 kJ/mol

---

Li2SbP5O15
Space group P1 (No. 1), 46 atoms in the conventional cell
Cell: a = 5.259 Å, b = 7.937 Å, c = 14.979 Å, α = 89.82 °, β = 89.93 °, γ = 78.73 °
Li ×1; neighbours 4 O at 1.80–2.36 Å
Li ×1; neighbours 4 O at 1.90–1.99 Å
Li ×1; neighbours 4 O at 1.80–2.30 Å
Li ×1; neighbours 4 O at 1.90–1.99 Å
Sb ×1; neighbours 4 O at 2.04–2.21 Å
Sb ×1; neighbours 4 O at 2.03–2.21 Å
P ×1; neighbours 4 O at 1.48–1.58 Å
P ×1; neighbours 4 O at 1.46–1.61 Å
P ×1; neighbours 4 O at 1.46–1.62 Å
P ×1; neighbours 4 O at 1.46–1.62 Å
P ×1; neighbours 4 O at 1.48–1.61 Å
P ×1; neighbours 4 O at 1.48–1.60 Å
P ×1; neighbours 4 O at 1.46–1.61 Å
P ×1; neighbours 4 O at 1.47–1.59 Å
P ×1; neighbours 4 O at 1.48–1.58 Å
P ×1; neighbours 4 O at 1.47–1.59 Å
O ×1; neighbours 1 P at 1.46 Å, 1 Li at 1.80 Å
O ×1; neighbours 1 P at 1.50 Å, 1 Sb at 2.04 Å
O ×1; neighbours 1 P at 1.48 Å, 2 Li at 1.94 Å
O ×1; neighbours 2 P at 1.57–1.61 Å
O ×1; neighbours 1 P at 1.46 Å, 1 Li at 1.90 Å
O ×1; neighbours 2 P at 1.57–1.62 Å
O ×1; neighbours 2 P at 1.60 Å
O ×1; neighbours 2 P at 1.58 Å
O ×1; neighbours 1 P at 1.46 Å, 1 Li at 1.90 Å
O ×1; neighbours 1 P at 1.47 Å
O ×1; neighbours 2 P at 1.57–1.62 Å
O ×1; neighbours 1 P at 1.48 Å, 1 Li at 1.99 Å
O ×1; neighbours 1 P at 1.50 Å, 1 Sb at 2.14 Å
O ×1; neighbours 2 P at 1.57–1.61 Å
O ×1; neighbours 2 P at 1.60 Å
O ×1; neighbours 1 P at 1.49 Å, 1 Sb at 2.21 Å
O ×1; neighbours 1 P at 1.49 Å, 1 Sb at 2.21 Å
O ×1; neighbours 1 P at 1.48 Å, 2 Li at 1.91 Å
O ×1; neighbours 1 P at 1.48 Å, 2 Li at 1.92 Å
O ×1; neighbours 2 P at 1.59–1.60 Å
O ×1; neighbours 1 P at 1.48 Å, 2 Li at 1.98 Å
O ×1; neighbours 1 P at 1.53 Å, 1 Sb at 2.11 Å, 1 Li at 2.36 Å
O ×1; neighbours 1 P at 1.53 Å, 1 Sb at 2.11 Å, 1 Li at 2.30 Å
O ×1; neighbours 1 P at 1.50 Å, 1 Sb at 2.14 Å
O ×1; neighbours 1 P at 1.47 Å
O ×1; neighbours 1 P at 1.46 Å, 1 Li at 1.80 Å
O ×1; neighbours 1 P at 1.50 Å, 1 Sb at 2.03 Å
O ×1; neighbours 2 P at 1.59 Å
O ×1; neighbours 2 P at 1.59 Å
O ×1; neighbours 1 P at 1.48 Å, 1 Li at 1.99 Å
Volume 306.6 Å³ per formula unit, formation energy -5189 kJ/mol

---

Li3Sb3P4O16
Space group P1 (No. 1), 78 atoms in the conventional cell
Cell: a = 8.954 Å, b = 9.255 Å, c = 12.575 Å, α = 95.89 °, β = 95.50 °, γ = 92.43 °
Li: neighbours 4 to 5 O at 1.81–2.46 Å
Sb: neighbours 3 to 5 O at 1.92–2.42 Å
P: neighbours 4 O at 1.47–1.60 Å
O: neighbours 1 P at 1.47–1.60 Å, 0 to 1 Sb at 1.92–2.42 Å, 0 to 2 Li at 1.81–2.46 Å
Volume 343.5 Å³ per formula unit, formation energy -5610 kJ/mol

---

Li3SbP2O8
Space group C2/m (No. 12), 28 atoms in the conventional cell
Cell: a = 8.495 Å, b = 5.620 Å, c = 6.196 Å, β = 92.44 °
Li ×4; neighbours 4 O at 1.96–2.09 Å
Li ×2; neighbours 6 O at 2.09–2.18 Å
Sb ×2; neighbours 6 O at 2.28–2.31 Å
P ×4; neighbours 4 O at 1.51–1.56 Å
O ×4; neighbours 1 P at 1.51 Å, 2 Li at 1.96–2.09 Å
O ×4; neighbours 1 P at 1.54 Å, 1 Li at 2.01 Å, 1 Sb at 2.31 Å
O ×8; neighbours 1 P at 1.56 Å, 2 Li at 2.09–2.18 Å, 1 Sb at 2.28 Å
Volume 147.8 Å³ per formula unit, formation energy -3179 kJ/mol

Crystal structures (±0.03 eV per atom)

### Li3Sb2P3O12
Space group P2/c (No. 13), 80 atoms in the conventional cell
Cell: a = 8.225 Å, b = 9.275 Å, c = 12.750 Å, β = 99.87 °
Li ×4 at 0.8011 0.1889 0.9402; neighbours 4 O at 1.91–2.05 Å
Li ×2 at 0.0000 0.6079 0.7500; neighbours 4 O at 1.84–2.07 Å
Li ×2 at 0.0000 0.5000 0.5000; neighbours 6 O at 2.08–2.23 Å
Li ×2 at 0.5000 0.0000 0.5000; neighbours 6 O at 2.08–2.25 Å
Li ×2 at 0.5000 0.8751 0.7500; neighbours 4 O at 2.01–2.03 Å
Sb ×4 at 0.6800 0.5031 0.8517; neighbours 4 O at 2.03–2.24 Å
Sb ×4 at 0.8134 0.0141 0.6517; neighbours 4 O at 2.01–2.24 Å
P ×2 at 0.0000 0.3305 0.7500; neighbours 4 O at 1.52–1.56 Å
P ×4 at 0.8266 0.8224 0.9296; neighbours 4 O at 1.51–1.58 Å
P ×4 at 0.6755 0.6725 0.5826; neighbours 4 O at 1.50–1.58 Å
P ×2 at 0.5000 0.1542 0.7500; neighbours 4 O at 1.50–1.58 Å
O ×4 at 0.6323 0.2372 0.8204; neighbours 1 P at 1.50 Å, 1 Li at 1.93 Å
O ×4 at 0.4997 0.6178 0.9267; neighbours 1 P at 1.51 Å, 1 Sb at 2.18 Å
O ×4 at 0.5763 0.0485 0.6744; neighbours 1 P at 1.58 Å, 2 Li at 2.03–2.25 Å, 1 Sb at 2.04 Å
O ×4 at 0.9314 0.4302 0.8306; neighbours 1 P at 1.56 Å, 2 Li at 2.07–2.23 Å, 1 Sb at 2.24 Å
O ×4 at 0.1367 0.2389 0.8125; neighbours 1 P at 1.52 Å, 1 Sb at 2.16 Å
O ×4 at 0.8270 0.6532 0.9363; neighbours 1 P at 1.57 Å, 1 Sb at 2.03 Å, 1 Li at 2.08 Å
O ×4 at 0.7253 0.8932 0.0109; neighbours 1 P at 1.58 Å, 1 Sb at 2.01 Å, 1 Li at 2.08 Å
O ×4 at 0.2412 0.6063 0.0097; neighbours 1 P at 1.58 Å, 1 Sb at 2.04 Å, 2 Li at 2.05–2.20 Å
O ×4 at 0.7848 0.6404 0.6863; neighbours 1 P at 1.50 Å, 1 Li at 1.84 Å
O ×4 at 0.0054 0.8640 0.9618; neighbours 1 P at 1.51 Å, 1 Li at 1.91 Å
O ×4 at 0.7371 0.8702 0.8222; neighbours 1 P at 1.51 Å, 1 Li at 2.01 Å
O ×4 at 0.6678 0.8379 0.5594; neighbours 1 P at 1.56 Å, 2 Li at 2.04–2.09 Å, 1 Sb at 2.24 Å
Volume 239.6 Å³ per formula unit, formation energy −45.43 eV per formula unit

### LiSbP4O12
Space group P2_1/c (No. 14), 72 atoms in the conventional cell
Cell: a = 7.249 Å, b = 12.894 Å, c = 11.833 Å, β = 125.12 °
Li ×4 at 0.7002 0.7005 0.5881; neighbours 4 O at 1.87–2.01 Å
Sb ×4 at 0.9788 0.2799 0.5210; neighbours 5 O at 2.05–2.45 Å
P ×4 at 0.5104 0.1106 0.7778; neighbours 4 O at 1.48–1.59 Å
P ×4 at 0.9145 0.9168 0.7052; neighbours 4 O at 1.47–1.61 Å
P ×4 at 0.6259 0.3942 0.7268; neighbours 4 O at 1.47–1.60 Å
P ×4 at 0.1886 0.8651 0.3054; neighbours 4 O at 1.48–1.58 Å
O ×4 at 0.4214 0.8558 0.3225; neighbours 2 P at 1.58 Å
O ×4 at 0.8916 0.5999 0.3222; neighbours 1 P at 1.50 Å, 1 Sb at 2.17 Å
O ×4 at 0.8024 0.2828 0.1020; neighbours 1 P at 1.50 Å, 1 Sb at 2.15 Å
O ×4 at 0.2028 0.9750 0.3692; neighbours 2 P at 1.58–1.61 Å
O ×4 at 0.6875 0.8320 0.2496; neighbours 1 P at 1.48 Å, 1 Li at 2.01 Å
O ×4 at 0.9984 0.6375 0.6570; neighbours 1 P at 1.48 Å, 1 Li at 1.99 Å, 1 Sb at 2.45 Å
O ×4 at 0.1711 0.9429 0.7723; neighbours 2 P at 1.58 Å
O ×4 at 0.4454 0.3605 0.5869; neighbours 1 P at 1.47 Å, 1 Li at 1.87 Å
O ×4 at 0.8229 0.8373 0.5967; neighbours 1 P at 1.47 Å, 1 Li at 1.95 Å
O ×4 at 0.7162 0.1788 0.3452; neighbours 1 P at 1.49 Å, 1 Sb at 2.26 Å
O ×4 at 0.4532 0.5059 0.2320; neighbours 2 P at 1.57–1.60 Å
O ×4 at 0.7174 0.1165 0.9261; neighbours 1 P at 1.52 Å, 1 Sb at 2.05 Å
Volume 226.2 Å³ per formula unit, formation energy −41.74 eV per formula unit